## Relaxed crystal structures (calculated, ±3 kJ/mol per atom)

### LiCo3SbP6O24
Space group P1 (No. 1), 35 atoms in the conventional cell
Cell: a = 7.502 Å, b = 8.006 Å, c = 9.514 Å, α = 105.98 °, β = 108.84 °, γ = 99.70 °
Li ×1 at 0.0081 0.5803 0.3753
Co ×1 at 0.3787 0.1422 0.5640
Co ×1 at 0.5790 0.2648 0.0707
Co ×1 at 0.6586 0.6950 0.0679
Sb ×1 at 0.7012 0.8555 0.6519
P ×1 at 0.6067 0.4181 0.3549
P ×1 at 0.2536 0.6968 0.1268
P ×1 at 0.2291 0.0166 0.7338
P ×1 at 0.0126 0.9166 0.2502
P ×1 at 0.8568 0.3423 0.7372
P ×1 at 0.3395 0.5662 0.7021
O ×1 at 0.3289 0.3743 0.6719
O ×1 at 0.9344 0.5299 0.9007
O ×1 at 0.7333 0.1103 0.8310
O ×1 at 0.7808 0.3841 0.3126
O ×1 at 0.1125 0.3831 0.1150
O ×1 at 0.6219 0.4472 0.0152
O ×1 at 0.4264 0.3008 0.2086
O ×1 at 0.4698 0.9276 0.5031
O ×1 at 0.9362 0.7590 0.2925
O ×1 at 0.1727 0.5600 0.2079
O ×1 at 0.3584 0.0600 0.9036
O ×1 at 0.1355 0.0907 0.3813
O ×1 at 0.6200 0.6124 0.4301
O ×1 at 0.0177 0.9239 0.6885
O ×1 at 0.8493 0.9245 0.1107
O ×1 at 0.6767 0.9884 0.5052
O ×1 at 0.7280 0.4545 0.6391
O ×1 at 0.6653 0.2399 0.7583
O ×1 at 0.4789 0.7031 0.8555
O ×1 at 0.4635 0.7389 0.1635
O ×1 at 0.5881 0.3207 0.4855
O ×1 at 0.2165 0.6276 0.5831
O ×1 at 0.1752 0.8563 0.1725
O ×1 at 0.1462 0.5890 0.9396
Volume 498.7 Å³ per formula unit, formation energy -4621 kJ/mol

---

### Li6Co3SbP6O24
Space group P1 (No. 1), 40 atoms in the conventional cell
Cell: a = 8.230 Å, b = 8.300 Å, c = 8.921 Å, α = 117.38 °, β = 90.31 °, γ = 119.49 °
Li ×1 at 0.0749 0.4017 0.1386
Li ×1 at 0.3269 0.0498 0.1342
Li ×1 at 0.4633 0.9038 0.3666
Li ×1 at 0.6565 0.9293 0.8590
Li ×1 at 0.9105 0.5678 0.8591
Li ×1 at 0.2805 0.1907 0.8606
Co ×1 at 0.1412 0.2713 0.4290
Co ×1 at 0.3460 0.6741 0.0271
Co ×1 at 0.6485 0.2891 0.9480
Sb ×1 at 0.8475 0.6964 0.5536
P ×1 at 0.4481 0.4876 0.2434
P ×1 at 0.7507 0.1936 0.2474
P ×1 at 0.0380 0.7773 0.2394
P ×1 at 0.9623 0.1952 0.7461
P ×1 at 0.2398 0.7698 0.7440
P ×1 at 0.5271 0.4829 0.7306
O ×1 at 0.5161 0.6720 0.8658
O ×1 at 0.1388 0.3357 0.9122
O ×1 at 0.2463 0.3851 0.2688
O ×1 at 0.1960 0.7465 0.9038
O ×1 at 0.4885 0.6631 0.2073
O ×1 at 0.6021 0.6021 0.4198
O ×1 at 0.8806 0.1325 0.2921
O ×1 at 0.5351 0.0269 0.2125
O ×1 at 0.1849 0.7102 0.2215
O ×1 at 0.0274 0.1775 0.5878
O ×1 at 0.8487 0.9576 0.7192
O ×1 at 0.1782 0.5600 0.5797
O ×1 at 0.8077 0.4157 0.4101
O ×1 at 0.1359 0.9990 0.2590
O ×1 at 0.9862 0.7981 0.4115
O ×1 at 0.8224 0.2670 0.7782
O ×1 at 0.4498 0.9544 0.7928
O ×1 at 0.1100 0.8528 0.7143
O ×1 at 0.3916 0.3628 0.5484
O ×1 at 0.5012 0.3301 0.7897
O ×1 at 0.7866 0.2190 0.0882
O ×1 at 0.7446 0.5937 0.7152
O ×1 at 0.8570 0.6100 0.0805
O ×1 at 0.4534 0.2989 0.0946
Volume 449.3 Å³ per formula unit, formation energy -8871 kJ/mol

---

### LiCo3SbP6O24
Space group R3 (No. 146), 105 atoms in the conventional cell
Cell: a = 8.015 Å, c = 21.586 Å
Li ×3 at 0.3333 0.6667 0.6823
Co ×3 at 0.3333 0.6667 0.8105
Co ×3 at 0.6667 0.3333 0.6818
Co ×3 at 0.6667 0.3333 0.9844
Sb ×3 at 0.0000 0.0000 0.8573
P ×9 at 0.2936 0.0066 0.7454
P ×9 at 0.3413 0.3862 0.9191
O ×9 at 0.2090 0.7595 0.9674
O ×9 at 0.3696 0.8687 0.7475
O ×9 at 0.4450 0.2140 0.7304
O ×9 at 0.2138 0.0192 0.8097
O ×9 at 0.3493 0.4716 0.8562
O ×9 at 0.2002 0.1652 0.9169
O ×9 at 0.5436 0.4313 0.9358
O ×9 at 0.7850 0.8767 0.6990
Volume 400.3 Å³ per formula unit, formation energy -6413 kJ/mol

---

### Li2CoSnP2O8
Space group P2_1/c (No. 14), 56 atoms in the conventional cell
Cell: a = 4.737 Å, b = 6.087 Å, c = 23.314 Å, β = 92.79 °
Li ×4 at 0.6286 0.9400 0.7222
Li ×2 at 0.0000 0.0000 0.5000
Li ×2 at 0.0000 0.0000 0.0000
Co ×4 at 0.5928 0.7510 0.0973
Sn ×4 at 0.0513 0.2528 0.6353
P ×4 at 0.1937 0.7462 0.6783
P ×4 at 0.5961 0.2477 0.5391
O ×4 at 0.6956 0.2110 0.7605
O ×4 at 0.8738 0.7715 0.6713
O ×4 at 0.2776 0.2456 0.5476
O ×4 at 0.3211 0.7468 0.5234
O ×4 at 0.3485 0.9507 0.6538
O ×4 at 0.2958 0.9397 0.1381
O ×4 at 0.7496 0.4485 0.5684
O ×4 at 0.7480 0.4563 0.0665
Volume 167.8 Å³ per formula unit, formation energy -3052 kJ/mol

---

### Li2CoSn3P6O24
Space group P1 (No. 1), 36 atoms in the conventional cell
Cell: a = 8.279 Å, b = 8.321 Å, c = 8.711 Å, α = 61.55 °, β = 89.86 °, γ = 60.26 °
Li ×1 at 0.9553 0.0434 0.9035
Li ×1 at 0.3328 0.1762 0.4654
Co ×1 at 0.8595 0.3005 0.5499
Sn ×1 at 0.1447 0.7042 0.4409
Sn ×1 at 0.3704 0.2821 0.0749
Sn ×1 at 0.6422 0.7079 0.9230
P ×1 at 0.4766 0.4950 0.2534
P ×1 at 0.7526 0.7771 0.2598
P ×1 at 0.0415 0.2145 0.2605
P ×1 at 0.9655 0.7939 0.7482
P ×1 at 0.2391 0.2060 0.7485
P ×1 at 0.5578 0.4784 0.7519
O ×1 at 0.5552 0.3315 0.9432
O ×1 at 0.1318 0.5933 0.9267
O ×1 at 0.3317 0.6640 0.2929
O ×1 at 0.2998 0.1965 0.9171
O ×1 at 0.4093 0.3472 0.2675
O ×1 at 0.6853 0.3383 0.3857
O ×1 at 0.9493 0.7513 0.2562
O ×1 at 0.6116 0.9813 0.2601
O ×1 at 0.2486 0.1512 0.2543
O ×1 at 0.9734 0.7456 0.5995
O ×1 at 0.9859 0.9845 0.7032
O ×1 at 0.2338 0.3846 0.5709
O ×1 at 0.7710 0.5857 0.4450
O ×1 at 0.0194 0.0301 0.2985
O ×1 at 0.0339 0.2577 0.4164
O ×1 at 0.7671 0.8574 0.7794
O ×1 at 0.3850 0.9984 0.7495
O ×1 at 0.0397 0.2352 0.7415
O ×1 at 0.3534 0.6419 0.6171
O ×1 at 0.6327 0.6109 0.7554
O ×1 at 0.6727 0.7895 0.0976
O ×1 at 0.7017 0.3093 0.7086
O ×1 at 0.8955 0.4158 0.0775
O ×1 at 0.4742 0.6195 0.0562
Volume 436.1 Å³ per formula unit, formation energy -7810 kJ/mol

---

### Li2CoSnP2O8
Space group P2_1 (No. 4), 28 atoms in the conventional cell
Cell: a = 4.737 Å, b = 6.089 Å, c = 11.654 Å, β = 92.85 °
Li ×2 at 0.3710 0.0550 0.0555
Li ×2 at 0.0076 0.9958 0.5039
Co ×2 at 0.5931 0.7445 0.6945
Sn ×2 at 0.0522 0.2422 0.7707
P ×2 at 0.1942 0.7483 0.8564
P ×2 at 0.5967 0.2461 0.5781
O ×2 at 0.6948 0.2839 0.0212
O ×2 at 0.8743 0.7226 0.8425
O ×2 at 0.2783 0.2473 0.5952
O ×2 at 0.3214 0.7428 0.5469
O ×2 at 0.2958 0.9335 0.7757
O ×2 at 0.3488 0.5434 0.8077
O ×2 at 0.7487 0.4497 0.6334
O ×2 at 0.7502 0.0451 0.6365
Volume 167.9 Å³ per formula unit, formation energy -3052 kJ/mol

---

### Li4Co3VP4O16
Space group Pm (No. 6), 28 atoms in the conventional cell
Cell: a = 4.671 Å, b = 5.909 Å, c = 10.166 Å, β = 90.06 °
Li ×2 at 0.9969 0.7486 0.0038
Li ×2 at 0.5006 0.2492 0.4988
V ×1 at 0.0156 0.0000 0.7255
Co ×1 at 0.9788 0.5000 0.2779
Co ×1 at 0.5210 0.5000 0.7774
Co ×1 at 0.4772 0.0000 0.2222
P ×1 at 0.9160 0.0000 0.4050
P ×1 at 0.5816 0.0000 0.9088
P ×1 at 0.4155 0.5000 0.0932
P ×1 at 0.0890 0.5000 0.5916
O ×1 at 0.7930 0.0000 0.5450
O ×2 at 0.7785 0.7941 0.3336
O ×1 at 0.7644 0.5000 0.5976
O ×1 at 0.7404 0.5000 0.0972
O ×2 at 0.7183 0.7938 0.8367
O ×1 at 0.7061 0.0000 0.0482
O ×1 at 0.2928 0.5000 0.9530
O ×2 at 0.2781 0.2942 0.1646
O ×1 at 0.2570 0.0000 0.9058
O ×1 at 0.2407 0.0000 0.4015
O ×2 at 0.2289 0.2945 0.6620
O ×1 at 0.2081 0.5000 0.4509
Volume 280.6 Å³ per formula unit, formation energy -6431 kJ/mol

---

### Li4CoRuO6
Space group C2 (No. 5), 24 atoms in the conventional cell
Cell: a = 4.950 Å, b = 8.573 Å, c = 5.010 Å, β = 109.26 °
Li ×2 at 0.5000 0.1707 0.5000
Li ×2 at 0.5000 0.8425 0.5000
Li ×2 at 0.5000 0.4910 0.5000
Li ×2 at 0.5000 0.3327 0.0000
Co ×2 at 0.5000 0.9997 0.0000
Ru ×2 at 0.5000 0.6661 0.0000
O ×4 at 0.2752 0.8351 0.7683
O ×4 at 0.7443 0.0082 0.7718
O ×4 at 0.2506 0.1553 0.7715
Volume 100.4 Å³ per formula unit, formation energy -2027 kJ/mol